# Mixtures of solids and their lowest-energy products at 0 K (computed, machine-learned potential)

Y2Se3 + NiSe: no products of lower energy found

GaBr3 + TiBr4: no products of lower energy found

3 WS2 + 4 Al → 3 W + 2 Al2S3
Formation energies (eV): WS2 -2.6882; Al 0.0000; W 0.0000; Al2S3 -6.6146.
ΔE = 3×(0.0000) + 2×(-6.6146) − 3×(-2.6882) − 4×(0.0000) ≈ -5.16 ± 0.4 eV

NdF3 + Nb: no products of lower energy found

PrN + Ta: no products of lower energy found

RhI3 + PmI3: no products of lower energy found

HBr + RhBr3: no products of lower energy found

HCl + Ir: no products of lower energy found

18 MoTe2 + 24 Sm → 15 Mo + Mo3Te4 + 8 Sm3Te4
Formation energies (eV): MoTe2 -1.0235; Sm 0.0000; Mo 0.0000; Mo3Te4 -2.0929; Sm3Te4 -12.3750.
ΔE = 15×(0.0000) + 1×(-2.0929) + 8×(-12.3750) − 18×(-1.0235) − 24×(0.0000) ≈ -82.67 ± 1.5 eV

TiO2 + Mo: no products of lower energy found

MoF6 + Rh: no products of lower energy found
HF + TlF3: no products of lower energy found
PbSe + Tm2Se3 → PbTm2Se4   -2 ± 20 kJ/mol
YbBr3 + TlBr3: no products of lower energy found
ZrO2 + As2O3: no products of lower energy found
LuI3 + RbI: no products of lower energy found
Hg2I2 + AcI3: no products of lower energy found
Np2S5 + Al2S3: no products of lower energy found
HgS + Ni → Hg + NiS   -43 ± 10 kJ/mol
SiO2 + Ac2O3: no products of lower energy found

Sb2O5 + MgO = MgSb2O6   -1.74 ± 0.15 eV
US3 + Yb2S3: no products of lower energy found

CdSe + Rh2Se3: no products of lower energy found
Sb2O5 + TcO2: no products of lower energy found
Gd2Se3 + Cs2Se: no products of lower energy found
ZnTe + Sb2Te3: no products of lower energy found

XeF6 + InF3: no products of lower energy found

Rb2Te + Gd2Te3: no products of lower energy found

Nd2S3 + MgS: no products of lower energy found

SrCl2 + PrCl3: no products of lower energy found

SbBr3 + SiBr4: no products of lower energy found

DyN + Mn3N2: no products of lower energy found

Sm2Te3 + Dy2Te3: no products of lower energy found

Re2O7 + UO3: no products of lower energy found

WBr6 + TbBr3: no products of lower energy found
Yb2S3 + Pb = PbS + 2 YbS   −7 ± 5 kcal/mol
3 ZrO2 + 4 Lu = 3 Zr + 2 Lu2O3   −128 ± 6 kcal/mol
Tm2Se3 + Pb: no products of lower energy found
MgSe + CeSe2: no products of lower energy found
GeBr4 + SrBr2: no products of lower energy found
Ga2O3 + 2 Sm = 2 Ga + Sm2O3   −172 ± 3 kcal/mol
US3 + 2 Pm = 2 PmS + US   −172 ± 12 kcal/mol